Relaxed crystal structure (computed, ±0.05 eV/atom)

LiFe6Ge6
Space group P6/mmm (No. 191), 39 atoms in the conventional cell
Cell: a = 8.664 Å, c = 8.014 Å
Li ×1; neighbours 8 Ge at 2.73–2.82 Å, 12 Fe at 3.22 Å
Li ×2; neighbours 8 Ge at 2.72–2.86 Å, 12 Fe at 3.19–3.23 Å
Fe ×12; neighbours 6 Ge at 2.47–2.61 Å, 4 Fe at 2.50 Å, 2 Li at 3.19–3.22 Å
Fe ×6; neighbours 6 Ge at 2.47–2.59 Å, 4 Fe at 2.50 Å, 2 Li at 3.23 Å
Ge ×4; neighbours 1 Ge at 2.57 Å, 6 Fe at 2.59–2.61 Å, 1 Li at 2.72 Å
Ge ×6; neighbours 6 Fe at 2.47 Å, 2 Ge at 2.82 Å, 1 Li at 2.82 Å
Ge ×6; neighbours 6 Fe at 2.47 Å, 1 Ge at 2.76 Å, 2 Li at 2.86 Å
Ge ×2; neighbours 1 Ge at 2.54 Å, 6 Fe at 2.60 Å, 1 Li at 2.73 Å
Volume 173.7 Å³ per formula unit, formation energy -0.144 eV/atom


Relaxed crystal structures (±3 kJ/mol per atom)

LiFeGe2O6
Space group P2_1/c (No. 14), 40 atoms in the conventional cell
Cell: a = 9.559 Å, b = 8.773 Å, c = 5.351 Å, β = 103.11 °
Li ×4 at 0.7430 0.9923 0.9635; neighbours 6 O at 2.03–2.42 Å
Fe ×4 at 0.7492 0.1508 0.4619; neighbours 6 O at 1.89–2.12 Å
Ge ×4 at 0.9537 0.8419 0.7371; neighbours 4 O at 1.71–1.76 Å
Ge ×4 at 0.4470 0.3392 0.1778; neighbours 4 O at 1.72–1.76 Å
O ×4 at 0.1413 0.8323 0.8190; neighbours 1 Ge at 1.75 Å, 2 Fe at 2.02–2.11 Å, 1 Li at 2.09 Å
O ×4 at 0.8858 0.0220 0.6729; neighbours 1 Ge at 1.71 Å, 1 Fe at 1.89 Å, 1 Li at 2.30 Å
O ×4 at 0.8819 0.7913 0.9998; neighbours 2 Ge at 1.75 Å, 1 Li at 2.19 Å
O ×4 at 0.6356 0.3319 0.2426; neighbours 1 Ge at 1.76 Å, 2 Fe at 2.05–2.12 Å, 1 Li at 2.07 Å
O ×4 at 0.3699 0.5034 0.2572; neighbours 1 Ge at 1.72 Å, 1 Fe at 1.93 Å, 1 Li at 2.03 Å
O ×4 at 0.3874 0.1883 0.3447; neighbours 2 Ge at 1.76 Å, 1 Li at 2.42 Å
Volume 109.2 Å³ per formula unit, formation energy -1934 kJ/mol

Li2FeGeO4
Space group Pmn2_1 (No. 31), 16 atoms in the conventional cell
Cell: a = 6.403 Å, b = 5.395 Å, c = 4.985 Å
Li ×4 at 0.7505 0.6679 0.5002; neighbours 4 O at 1.94–1.97 Å
Fe ×2 at 0.0000 0.1838 0.4946; neighbours 4 O at 1.98–2.05 Å
Ge ×2 at 0.0000 0.8320 0.0080; neighbours 4 O at 1.75 Å
O ×2 at 0.0000 0.1431 0.9032; neighbours 1 Ge at 1.76 Å, 2 Li at 1.96 Å, 1 Fe at 2.05 Å
O ×2 at 0.0000 0.8271 0.3598; neighbours 1 Ge at 1.75 Å, 2 Li at 1.94 Å, 1 Fe at 2.04 Å
O ×4 at 0.7753 0.6786 0.8932; neighbours 1 Ge at 1.76 Å, 2 Li at 1.95–1.97 Å, 1 Fe at 1.98 Å
Volume 86.1 Å³ per formula unit, formation energy -1600 kJ/mol

LiFeGe2O6
Space group C2/c (No. 15), 40 atoms in the conventional cell
Cell: a = 9.610 Å, b = 8.788 Å, c = 5.190 Å, β = 102.71 °
Li ×4 at 0.5000 0.7654 0.2500; neighbours 6 O at 2.08–2.33 Å
Fe ×4 at 0.5000 0.3996 0.2500; neighbours 6 O at 1.93–2.11 Å
Ge ×8 at 0.2995 0.0923 0.2184; neighbours 4 O at 1.72–1.76 Å
O ×8 at 0.8875 0.0817 0.3733; neighbours 1 Ge at 1.76 Å, 2 Fe at 2.02–2.11 Å, 1 Li at 2.12 Å
O ×8 at 0.6395 0.0640 0.5745; neighbours 2 Ge at 1.76 Å, 1 Li at 2.33 Å
O ×8 at 0.3769 0.7454 0.8693; neighbours 1 Ge at 1.72 Å, 1 Fe at 1.93 Å, 1 Li at 2.08 Å
Volume 106.9 Å³ per formula unit, formation energy -1929 kJ/mol